## Relaxed crystal structures (computed, ±0.05 eV per atom)

ZnH20N2S2O14
Space group P2_1/c (No. 14), 78 atoms in the conventional cell
Cell: a = 6.266 Å, b = 12.284 Å, c = 9.068 Å, β = 106.85 °
Zn ×2 at 0.5000 0.5000 0.0000; neighbours 6 O at 2.06–2.10 Å
H ×4 at 0.3094 0.1708 0.9264; neighbours 1 N at 1.02 Å
H ×4 at 0.1096 0.2087 0.7654; neighbours 1 N at 1.02 Å
H ×4 at 0.0473 0.1807 0.9291; neighbours 1 N at 1.03 Å
H ×4 at 0.1241 0.0796 0.8290; neighbours 1 N at 1.03 Å
H ×4 at 0.1810 0.4133 0.7754; neighbours 1 O at 0.98 Å
H ×4 at 0.4057 0.3812 0.7416; neighbours 1 O at 0.97 Å
H ×4 at 0.5580 0.4016 0.2668; neighbours 1 O at 0.98 Å
H ×4 at 0.5029 0.3107 0.1410; neighbours 1 O at 0.98 Å
H ×4 at 0.1600 0.5575 0.0952; neighbours 1 O at 0.98 Å
H ×4 at 0.1761 0.6452 0.9759; neighbours 1 O at 0.98 Å
S ×4 at 0.7662 0.3697 0.5863; neighbours 4 O at 1.46–1.49 Å
N ×4 at 0.1473 0.1602 0.8612; neighbours 4 H at 1.02 Å
O ×4 at 0.9134 0.2770 0.5756; neighbours 1 S at 1.49 Å
O ×4 at 0.7188 0.4353 0.4463; neighbours 1 S at 1.46 Å
O ×4 at 0.8853 0.4370 0.7205; neighbours 1 S at 1.48 Å
O ×4 at 0.5579 0.3265 0.6097; neighbours 1 S at 1.48 Å
O ×4 at 0.3357 0.3919 0.8235; neighbours 2 H at 0.97 Å, 1 Zn at 2.10 Å
O ×4 at 0.4643 0.3849 0.1623; neighbours 2 H at 0.98 Å, 1 Zn at 2.10 Å
O ×4 at 0.1990 0.5677 0.9994; neighbours 2 H at 0.98 Å, 1 Zn at 2.06 Å
Volume 334.0 Å³ per formula unit, formation energy -44.87 eV per formula unit

---

ZnH12N4S2O8
Space group Pna2_1 (No. 33), 108 atoms in the conventional cell
Cell: a = 10.584 Å, b = 12.297 Å, c = 7.917 Å
Zn ×4 at 0.7786 0.3843 0.4961; neighbours 4 N at 2.00–2.03 Å
H ×4 at 0.7140 0.5805 0.4791; neighbours 1 N at 1.02 Å
H ×4 at 0.8520 0.5786 0.5752; neighbours 1 N at 1.02 Å
H ×4 at 0.8425 0.5699 0.3688; neighbours 1 N at 1.02 Å
H ×4 at 0.8418 0.3605 0.1828; neighbours 1 N at 1.02 Å
H ×4 at 0.8959 0.2559 0.2816; neighbours 1 N at 1.02 Å
H ×4 at 0.7457 0.2631 0.2390; neighbours 1 N at 1.02 Å
H ×4 at 0.5551 0.3960 0.6412; neighbours 1 N at 1.02 Å
H ×4 at 0.5417 0.3826 0.4341; neighbours 1 N at 1.02 Å
H ×4 at 0.5819 0.2774 0.5526; neighbours 1 N at 1.02 Å
H ×4 at 0.8122 0.3224 0.8001; neighbours 1 N at 1.02 Å
H ×4 at 0.8644 0.2265 0.6783; neighbours 1 N at 1.02 Å
H ×4 at 0.9535 0.3328 0.7176; neighbours 1 N at 1.02 Å
S ×4 at 0.8546 0.5598 0.9709; neighbours 4 O at 1.44–1.65 Å
S ×4 at 0.5691 0.3794 0.0118; neighbours 4 O at 1.44–1.66 Å
N ×4 at 0.8013 0.5458 0.4788; neighbours 3 H at 1.02 Å, 1 Zn at 2.00 Å
N ×4 at 0.8211 0.3077 0.2782; neighbours 3 H at 1.02 Å, 1 Zn at 2.02 Å
N ×4 at 0.5918 0.3590 0.5371; neighbours 3 H at 1.02 Å, 1 Zn at 2.03 Å
N ×4 at 0.8636 0.3086 0.6932; neighbours 3 H at 1.02 Å, 1 Zn at 2.03 Å
O ×4 at 0.7038 0.5414 0.9249; neighbours 1 O at 1.46 Å, 1 S at 1.65 Å
O ×4 at 0.6459 0.4905 0.0731; neighbours 1 O at 1.46 Å, 1 S at 1.66 Å
O ×4 at 0.8909 0.6187 0.8214; neighbours 1 S at 1.44 Å
O ×4 at 0.9089 0.4535 0.9907; neighbours 1 S at 1.44 Å
O ×4 at 0.8557 0.6246 0.1238; neighbours 1 S at 1.45 Å
O ×4 at 0.4781 0.4154 0.8882; neighbours 1 S at 1.44 Å
O ×4 at 0.6626 0.3059 0.9463; neighbours 1 S at 1.44 Å
O ×4 at 0.5181 0.3520 0.1745; neighbours 1 S at 1.44 Å
Volume 257.6 Å³ per formula unit, formation energy -22.22 eV per formula unit

---

ZnH20N2S2O14
Space group P2_1/c (No. 14), 78 atoms in the conventional cell
Cell: a = 6.198 Å, b = 12.738 Å, c = 9.627 Å, β = 112.03 °
Zn ×2 at 0.5000 0.5000 0.0000; neighbours 6 O at 2.06–2.10 Å
H ×4 at 0.7354 0.1614 0.0412; neighbours 1 N at 1.04 Å
H ×4 at 0.9481 0.1936 0.2246; neighbours 1 N at 1.04 Å
H ×4 at 0.0565 0.0144 0.0133
H ×4 at 0.8325 0.0620 0.1808; neighbours 1 N at 1.04 Å
H ×4 at 0.8588 0.4043 0.2085; neighbours 1 O at 0.97 Å
H ×4 at 0.6347 0.3682 0.2366; neighbours 1 O at 0.98 Å
H ×4 at 0.4605 0.4051 0.7327; neighbours 1 O at 0.97 Å
H ×4 at 0.5295 0.3216 0.8578; neighbours 1 O at 0.98 Å
H ×4 at 0.8246 0.5659 0.9127; neighbours 1 O at 0.97 Å
H ×4 at 0.8101 0.6460 0.0328; neighbours 1 O at 0.98 Å
S ×4 at 0.2981 0.3529 0.3893; neighbours 4 O at 1.45–1.49 Å
N ×4 at 0.8408 0.1397 0.1491; neighbours 3 H at 1.04 Å
O ×4 at 0.1403 0.2630 0.3725; neighbours 1 S at 1.47 Å
O ×4 at 0.3697 0.3982 0.5384; neighbours 1 S at 1.45 Å
O ×4 at 0.1724 0.4319 0.2738; neighbours 1 S at 1.48 Å
O ×4 at 0.5094 0.3171 0.3639; neighbours 1 S at 1.49 Å
O ×4 at 0.6931 0.3893 0.1598; neighbours 2 H at 0.97 Å, 1 Zn at 2.10 Å
O ×4 at 0.5378 0.3967 0.8406; neighbours 2 H at 0.97 Å, 1 Zn at 2.10 Å
O ×4 at 0.8019 0.5715 0.0073; neighbours 2 H at 0.97 Å, 1 Zn at 2.06 Å
Volume 352.3 Å³ per formula unit, formation energy -38.08 eV per formula unit

---

ScH10N3O14
Space group P-1 (No. 2), 112 atoms in the conventional cell
Cell: a = 6.944 Å, b = 8.047 Å, c = 19.960 Å, α = 83.00 °, β = 81.07 °, γ = 77.19 °
Sc ×2 at 0.2445 0.2407 0.6106; neighbours 8 O at 2.13–2.28 Å
Sc ×2 at 0.2504 0.7668 0.8899; neighbours 8 O at 2.10–2.34 Å
H ×2 at 0.1998 0.9452 0.6942; neighbours 1 O at 0.98 Å
H ×2 at 0.2625 0.8908 0.6207; neighbours 1 O at 0.99 Å
H ×2 at 0.9651 0.3815 0.7196; neighbours 1 O at 0.97 Å
H ×2 at 0.8733 0.4383 0.6507; neighbours 1 O at 0.98 Å
H ×2 at 0.6036 0.0633 0.5457; neighbours 1 O at 0.97 Å
H ×2 at 0.6413 0.0823 0.6196; neighbours 1 O at 0.99 Å
H ×2 at 0.2736 0.4681 0.4916; neighbours 1 O at 0.98 Å
H ×2 at 0.3181 0.5578 0.5524; neighbours 1 O at 0.97 Å
H ×2 at 0.8962 0.9704 0.9460; neighbours 1 O at 0.97 Å
H ×2 at 0.8603 0.9366 0.8733; neighbours 1 O at 0.98 Å
H ×2 at 0.6191 0.5633 0.8559; neighbours 1 O at 0.99 Å
H ×2 at 0.5147 0.5820 0.7903; neighbours 1 O at 0.97 Å
H ×2 at 0.1670 0.4449 0.9431; neighbours 1 O at 0.97 Å
H ×2 at 0.2099 0.5293 0.0057; neighbours 1 O at 0.98 Å
H ×2 at 0.2494 0.1126 0.8690; neighbours 1 O at 0.98 Å
H ×2 at 0.4716 0.0196 0.8426; neighbours 1 O at 0.98 Å
H ×2 at 0.9156 0.9689 0.6620; neighbours 1 O at 0.97 Å
H ×2 at 0.7467 0.8666 0.6802; neighbours 1 O at 0.97 Å
H ×2 at 0.7272 0.1475 0.8153; neighbours 1 O at 0.97 Å
H ×2 at 0.7387 0.0115 0.7659; neighbours 1 O at 0.98 Å
N ×2 at 0.3920 0.3189 0.7155; neighbours 3 O at 1.21–1.27 Å
N ×2 at 0.0839 0.1749 0.5047; neighbours 3 O at 1.21–1.28 Å
N ×2 at 0.4024 0.8167 0.0000; neighbours 3 O at 1.21–1.29 Å
N ×2 at 0.1038 0.7016 0.7791; neighbours 3 O at 1.21–1.28 Å
N ×2 at 0.9243 0.3464 0.8767; neighbours 3 O at 1.24 Å
N ×2 at 0.5684 0.6711 0.6165; neighbours 3 O at 1.24–1.26 Å
O ×2 at 0.1837 0.9859 0.6466; neighbours 2 H at 0.98 Å, 1 Sc at 2.20 Å
O ×2 at 0.4581 0.3562 0.7632; neighbours 1 N at 1.21 Å
O ×2 at 0.0152 0.1519 0.4555; neighbours 1 N at 1.21 Å
O ×2 at 0.9739 0.3541 0.6732; neighbours 2 H at 0.97 Å, 1 Sc at 2.17 Å
O ×2 at 0.3353 0.1792 0.7160; neighbours 1 N at 1.27 Å, 1 Sc at 2.25 Å
O ×2 at 0.3738 0.4165 0.6611; neighbours 1 N at 1.27 Å, 1 Sc at 2.24 Å
O ×2 at 0.5515 0.1280 0.5849; neighbours 2 H at 0.97–0.99 Å, 1 Sc at 2.13 Å
O ×2 at 0.9830 0.2548 0.5535; neighbours 1 N at 1.26 Å, 1 Sc at 2.27 Å
O ×2 at 0.2687 0.1196 0.5116; neighbours 1 N at 1.28 Å, 1 Sc at 2.28 Å
O ×2 at 0.2658 0.4633 0.5413; neighbours 2 H at 0.97 Å, 1 Sc at 2.14 Å
O ×2 at 0.9500 0.9002 0.9084; neighbours 2 H at 0.97 Å, 1 Sc at 2.12 Å
O ×2 at 0.5167 0.6375 0.8305; neighbours 2 H at 0.97–0.99 Å, 1 Sc at 2.16 Å
O ×2 at 0.2075 0.5431 0.9565; neighbours 2 H at 0.97 Å, 1 Sc at 2.15 Å
O ×2 at 0.4700 0.8441 0.0488; neighbours 1 N at 1.21 Å
O ×2 at 0.5046 0.7350 0.9520; neighbours 1 N at 1.26 Å, 1 Sc at 2.26 Å
O ×2 at 0.2172 0.8690 0.9931; neighbours 1 N at 1.29 Å, 1 Sc at 2.27 Å
O ×2 at 0.3366 0.0024 0.8602; neighbours 2 H at 0.98 Å, 1 Sc at 2.10 Å
O ×2 at 0.1735 0.8360 0.7786; neighbours 1 N at 1.28 Å, 1 Sc at 2.34 Å
O ×2 at 0.0391 0.6674 0.7306; neighbours 1 N at 1.21 Å
O ×2 at 0.1088 0.6072 0.8344; neighbours 1 N at 1.26 Å, 1 Sc at 2.26 Å
O ×2 at 0.7752 0.9795 0.6797; neighbours 2 H at 0.97 Å
O ×2 at 0.7112 0.0313 0.8143; neighbours 2 H at 0.97 Å
O ×2 at 0.9067 0.3057 0.8203; neighbours 1 N at 1.24 Å
O ×2 at 0.0786 0.2867 0.9038; neighbours 1 N at 1.25 Å
O ×2 at 0.7849 0.4489 0.9075; neighbours 1 N at 1.26 Å
O ×2 at 0.4256 0.7245 0.5824; neighbours 1 N at 1.26 Å
O ×2 at 0.7160 0.5634 0.5929; neighbours 1 N at 1.26 Å
O ×2 at 0.5641 0.7235 0.6726; neighbours 1 N at 1.24 Å
Volume 267.5 Å³ per formula unit, formation energy -29.87 eV per formula unit

---

ScH7N2O10
Space group P-1 (No. 2), 40 atoms in the conventional cell
Cell: a = 7.496 Å, b = 7.563 Å, c = 8.171 Å, α = 108.14 °, β = 90.00 °, γ = 115.45 °
Sc ×2 at 0.1950 0.1435 0.6589; neighbours 7 O at 2.05–2.31 Å
H ×2 at 0.0583 0.7362 0.4629; neighbours 1 O at 0.97 Å
H ×2 at 0.1618 0.5221 0.8166; neighbours 1 O at 0.97 Å
H ×2 at 0.3542 0.5474 0.9158; neighbours 1 O at 0.97 Å
H ×2 at 0.9061 0.9427 0.8400; neighbours 1 O at 0.97 Å
H ×2 at 0.0081 0.1822 0.9559; neighbours 1 O at 0.98 Å
H ×2 at 0.5468 0.3033 0.5118; neighbours 1 O at 0.98 Å
H ×2 at 0.3669 0.2930 0.4014; neighbours 1 O at 0.97 Å
N ×2 at 0.4918 0.1111 0.8176; neighbours 3 O at 1.21–1.29 Å
N ×2 at 0.8432 0.5738 0.7407; neighbours 3 O at 1.24 Å
O ×2 at 0.0117 0.8416 0.4941; neighbours 1 H at 0.97 Å, 2 Sc at 2.05–2.07 Å
O ×2 at 0.3546 0.9620 0.6978; neighbours 1 N at 1.27 Å, 1 Sc at 2.26 Å
O ×2 at 0.4783 0.2832 0.8613; neighbours 1 N at 1.29 Å, 1 Sc at 2.31 Å
O ×2 at 0.6248 0.0963 0.8857; neighbours 1 N at 1.21 Å
O ×2 at 0.2554 0.4631 0.8108; neighbours 2 H at 0.97 Å, 1 Sc at 2.19 Å
O ×2 at 0.0178 0.0777 0.8547; neighbours 2 H at 0.97 Å, 1 Sc at 2.12 Å
O ×2 at 0.4018 0.2490 0.4917; neighbours 2 H at 0.97 Å, 1 Sc at 2.13 Å
O ×2 at 0.8007 0.4232 0.6037; neighbours 1 N at 1.24 Å
O ×2 at 0.9886 0.6294 0.8524; neighbours 1 N at 1.25 Å
O ×2 at 0.7405 0.6712 0.7691; neighbours 1 N at 1.25 Å
Volume 196.3 Å³ per formula unit, formation energy -23.91 eV per formula unit

---

H8N2SeO4
Space group C2/m (No. 12), 60 atoms in the conventional cell
Cell: a = 11.987 Å, b = 6.398 Å, c = 7.628 Å, β = 115.07 °
H ×8 at 0.2891 0.3713 0.1897; neighbours 1 N at 1.03 Å
H ×8 at 0.0332 0.3699 0.1775; neighbours 1 N at 1.03 Å
H ×4 at 0.1460 0.0000 0.5981; neighbours 1 N at 1.03 Å
H ×4 at 0.4094 0.0000 0.6114; neighbours 1 N at 1.03 Å
H ×4 at 0.0763 0.0000 0.7485; neighbours 1 N at 1.03 Å
H ×4 at 0.4388 0.0000 0.2541; neighbours 1 N at 1.03 Å
Se ×4 at 0.3252 0.5000 0.7862; neighbours 4 O at 1.64 Å
N ×4 at 0.1599 0.0000 0.7413; neighbours 4 H at 1.03 Å
N ×4 at 0.4769 0.0000 0.7520; neighbours 4 H at 1.03 Å
O ×8 at 0.1425 0.2113 0.0805; neighbours 1 Se at 1.64 Å
O ×4 at 0.4045 0.5000 0.6560; neighbours 1 Se at 1.64 Å
O ×4 at 0.1766 0.5000 0.6448; neighbours 1 Se at 1.65 Å
Volume 132.5 Å³ per formula unit, formation energy -10.46 eV per formula unit